# Mg2CeJ in Fm-3m (No. 225): J = Pm, Sm, Dy, Ho, Tm and Lu (calculated, ±5 kJ/mol per atom)

| compound | a (Å) | volume per formula unit (Å³) | J–Mg distance (Å) | energy of formation (kJ/mol) |
| --- | --- | --- | --- | --- |
| Mg2CePm | 7.725 | 115.3 | 3.35 | -39 |
| Mg2CeSm | 7.718 | 114.9 | 3.34 | -38 |
| Mg2CeDy | 7.651 | 112.0 | 3.31 | -38 |
| Mg2CeHo | 7.638 | 111.4 | 3.31 | -38 |
| Mg2CeTm | 7.622 | 110.7 | 3.30 | -34 |
| Mg2CeLu | 7.584 | 109.0 | 3.28 | -37 |

# Mg2XAc in Fm-3m (No. 225): X = La, Ce, Pr and Eu (±0.07 eV per atom)

| compound | a (Å) | volume per formula unit (Å³) | X–Mg distance (Å) | formation energy from the elements (eV per formula unit) |
| --- | --- | --- | --- | --- |
| Mg2LaAc | 8.034 | 129.7 | 3.48 | -0.47 |
| Mg2CeAc | 7.975 | 126.8 | 3.45 | -0.34 |
| Mg2PrAc | 7.948 | 125.5 | 3.44 | -0.38 |
| Mg2EuAc | 8.157 | 135.7 | 3.53 | -0.35 |

# Mg2LPr in Fm-3m (No. 225): L = Ce, Nd, Pm, Dy and Yb (±1.2 kcal/mol per atom)

| compound | a (Å) | energy of formation (kcal/mol) |
| --- | --- | --- |
| Mg2CePr | 7.759 | -10 |
| Mg2NdPr | 7.719 | -11 |
| Mg2PmPr | 7.701 | -11 |
| Mg2DyPr | 7.632 | -10 |
| Mg2YbPr | 7.773 | -9 |

# Mg2G3MoS8 in R-3m (No. 166): G = La, Sm, Dy and Lu (±0.03 eV per atom)

compound,a (Å),c (Å),formation energy from the elements (eV per formula unit)
Mg2La3MoS8,8.054,19.057,-24.08
Mg2Sm3MoS8,7.865,18.689,-24.54
Mg2Dy3MoS8,7.772,18.525,-25.34
Mg2Lu3MoS8,7.661,18.424,-25.47